Polymorphs of RbP (computed, ±0.3 kcal/mol)

a) C2/m, 80.6 Å³ per formula unit, energy above the lowest 0.0 kcal/mol; a = 8.250 Å, b = 4.783 Å, c = 4.926 Å, β = 123.9 °
   Rb (0.000, 0.000, 0.000): 6 P at 3.43 Å, 12 Rb at 4.77–4.93 Å
   P (0.500, 0.000, 0.500): 6 Rb at 3.43 Å

b) Immm, 81.0 Å³ per formula unit, energy above the lowest 0.0 kcal/mol; a = 4.741 Å, b = 4.972 Å, c = 6.870 Å
   Rb (0.500, 0.500, 0.000): 6 P at 3.43 Å, 12 Rb at 4.74–4.97 Å
   P (0.000, 0.000, 0.000): 6 Rb at 3.43 Å

c) Fm-3m, 81.1 Å³ per formula unit, energy above the lowest 0.0 kcal/mol; a = 6.872 Å
   Rb (0.000, 0.500, 0.500): 6 P at 3.44 Å, 12 Rb at 4.86 Å
   P (0.000, 0.500, 0.000): 6 Rb at 3.44 Å

d) C2/m, 81.0 Å³ per formula unit, energy above the lowest 0.0 kcal/mol; a = 8.410 Å, b = 4.766 Å, c = 4.945 Å, β = 125.2 °
   Rb (0.000, 0.000, 0.500): 6 P at 3.43 Å, 12 Rb at 4.77–4.95 Å
   P (0.000, 0.500, 0.000): 6 Rb at 3.43 Å


Polymorphs of RbPbBr3 (±3 kJ/mol)

1) Cmcm, 174.6 Å³ per formula unit, energy above the lowest 0.0 kJ/mol; a = 4.381 Å, b = 14.236 Å, c = 11.196 Å
   Rb (0.500, 0.251, 0.750): 8 Br at 3.38–3.71 Å
   Pb (0.000, 0.500, 0.500): 6 Br at 2.96–3.03 Å
   Br (0.500, 0.359, 0.448): 2 Pb at 3.03 Å, 3 Rb at 3.49–3.71 Å
   Br (0.000, 0.431, 0.750): 2 Pb at 2.96 Å, 2 Rb at 3.38 Å
2) P1, 201.3 Å³ per formula unit, energy above the lowest 31.3 kJ/mol; a = 5.848 Å, b = 5.850 Å, c = 5.884 Å, α = 90.8 °, β = 90.6 °, γ = 90.1 °
   Rb (0.022, 0.025, 0.914): 7 Br at 3.56–4.23 Å
   Pb (0.499, 0.499, 0.516): 6 Br at 2.90–3.00 Å
   Br (0.998, 0.509, 0.555): 2 Pb at 2.92–2.94 Å, 2 Rb at 3.56–3.66 Å
   Br (0.479, 0.476, 0.023): 2 Pb at 2.90–3.00 Å, 3 Rb at 3.79–4.23 Å
   Br (0.509, 0.998, 0.554): 2 Pb at 2.92–2.94 Å, 2 Rb at 3.57–3.65 Å


Polymorphs of RbPbCl3

A) Cm, 176.3 Å³ per formula unit, energy above the lowest 27.0 kJ/mol; a = 7.933 Å, b = 7.893 Å, c = 5.631 Å, β = 91.1 °
   Rb (0.527, 0.500, 0.916): 7 Cl at 3.40–4.01 Å
   Pb (0.000, 0.500, 0.515): 6 Cl at 2.80–2.84 Å
   Cl (0.255, 0.256, 0.558): 2 Pb at 2.80–2.82 Å, 2 Rb at 3.40–3.50 Å
   Cl (0.974, 0.500, 0.017): 2 Pb at 2.81–2.84 Å, 3 Rb at 3.58–4.01 Å

B) Pm-3m, 173.7 Å³ per formula unit, energy above the lowest 31.1 kJ/mol; a = 5.580 Å
   Rb (0.000, 0.000, 0.000): 12 Cl at 3.95 Å
   Pb (0.500, 0.500, 0.500): 6 Cl at 2.79 Å
   Cl (0.000, 0.500, 0.500): 2 Pb at 2.79 Å, 4 Rb at 3.95 Å

C) Cmcm, 153.5 Å³ per formula unit, energy above the lowest 0.0 kJ/mol; a = 4.224 Å, b = 13.677 Å, c = 10.632 Å
   Rb (0.000, 0.251, 0.750): 8 Cl at 3.22–3.55 Å
   Pb (0.000, 0.000, 0.500): 6 Cl at 2.83–2.90 Å
   Cl (0.000, 0.361, 0.447): 2 Pb at 2.90 Å, 3 Rb at 3.35–3.55 Å
   Cl (0.500, 0.429, 0.750): 2 Pb at 2.83 Å, 2 Rb at 3.22 Å


Polymorphs of RbPbF3 (±7 meV/atom)

a) R3c, 100.1 Å³ per formula unit, energy above the lowest 10 meV/atom
   Rb: 6 F at 2.79–2.85 Å
   Pb: 6 F at 2.27–2.61 Å
   F: 2 Pb at 2.27–2.61 Å, 2 Rb at 2.79–2.85 Å

b) P2_1/c, 99.2 Å³ per formula unit, energy above the lowest 0 meV/atom
   Rb: 9 F at 2.72–3.29 Å
   Pb: 5 F at 2.18–2.37 Å
   F: 1 to 2 Pb at 2.18–2.37 Å, 2 to 5 Rb at 2.72–3.29 Å

c) Pnma, 99.1 Å³ per formula unit, energy above the lowest 0 meV/atom
   Rb: 9 F at 2.72–3.28 Å
   Pb: 5 F at 2.19–2.37 Å
   F: 1 to 2 Pb at 2.19–2.37 Å, 2 to 5 Rb at 2.72–3.28 Å

d) Cc, 100.1 Å³ per formula unit, energy above the lowest 10 meV/atom
   Rb: 7 F at 2.79–3.60 Å
   Pb: 6 F at 2.26–2.62 Å
   F: 2 Pb at 2.26–2.62 Å, 2 to 3 Rb at 2.79–3.60 Å

e) Pm-3m, 108.1 Å³ per formula unit, energy above the lowest 73 meV/atom
   Rb: 12 F at 3.37 Å
   Pb: 6 F at 2.38 Å
   F: 2 Pb at 2.38 Å, 4 Rb at 3.37 Å

f) P1, 100.2 Å³ per formula unit, energy above the lowest 10 meV/atom
   Rb: 7 F at 2.79–3.64 Å
   Pb: 6 F at 2.26–2.62 Å
   F: 2 Pb at 2.26–2.62 Å, 2 to 3 Rb at 2.79–3.64 Å


Polymorphs of RbS (±0.3 kcal/mol)

A) P4/mmm, 54.7 Å³ per formula unit, energy above the lowest 20.0 kcal/mol
   Rb: 8 S at 3.37 Å
   S: 8 Rb at 3.37 Å
B) P-62m, 67.0 Å³ per formula unit, energy above the lowest 0.0 kcal/mol
   Rb: 6 S at 3.24–3.31 Å
   Rb: 6 S at 3.33–3.42 Å
   S: 1 S at 2.14 Å, 6 Rb at 3.24–3.42 Å
   S: 1 S at 2.12 Å, 6 Rb at 3.31–3.33 Å
C) Immm, 71.8 Å³ per formula unit, energy above the lowest 0.6 kcal/mol
   Rb: 6 S at 3.31 Å
   S: 1 S at 2.13 Å, 6 Rb at 3.31 Å
D) Fm-3m, 74.2 Å³ per formula unit, energy above the lowest 33.3 kcal/mol
   Rb: 6 S at 3.33 Å
   S: 6 Rb at 3.33 Å


Polymorphs of RbSO4 (±4 kJ/mol)

A) P2_1/c, 96.8 Å³ per formula unit, relative energy 2.7 kJ/mol; a = 7.707 Å, b = 7.524 Å, c = 7.649 Å, β = 119.2 °
   Rb: 12 O at 2.86–3.52 Å
   S: 4 O at 1.44–1.51 Å
   O: 1 S at 1.44–1.51 Å, 3 Rb at 2.86–3.52 Å
B) C2/c, 100.2 Å³ per formula unit, relative energy 2.0 kJ/mol; a = 27.803 Å, b = 4.709 Å, c = 14.232 Å, β = 120.6 °
   Rb: 11 O at 2.93–3.55 Å
   S: 4 O at 1.44–1.51 Å
   O: 1 S at 1.44–1.51 Å, 2 to 3 Rb at 2.93–3.55 Å
C) P2_1/c, 111.2 Å³ per formula unit, relative energy 31.8 kJ/mol; a = 12.170 Å, b = 5.973 Å, c = 13.754 Å, β = 117.2 °
   Rb: 9 to 10 O at 2.78–3.73 Å
   S: 2 to 4 O at 1.44–1.50 Å
   O: 0 to 1 S at 1.44–1.50 Å, 1 to 4 Rb at 2.78–3.73 Å, 0 to 1 O at 1.21 Å
D) C2/c, 96.8 Å³ per formula unit, relative energy 0.0 kJ/mol; a = 7.539 Å, b = 7.773 Å, c = 7.593 Å, β = 119.5 °
   Rb: 12 O at 2.91–3.40 Å
   S: 4 O at 1.44–1.50 Å
   O: 1 S at 1.44–1.50 Å, 3 Rb at 2.91–3.40 Å